Relaxed crystal structure (calculated, ±0.05 eV/atom)

### Pd8Sb3
Space group R-3c (No. 167), 132 atoms in the conventional cell
Cell: a = 7.601 Å, c = 42.474 Å
Sb ×12 at 0.6667 0.3333 0.1766
Sb ×6 at 0.3333 0.6667 0.1667
Sb ×18 at 0.0000 0.6824 0.2500
Pd ×36 at 0.9766 0.6724 0.3157
Pd ×36 at 0.9326 0.3366 0.2184
Pd ×12 at 0.0000 0.0000 0.2184
Pd ×12 at 0.3333 0.6667 0.2293
Volume 177.1 Å³ per formula unit, formation energy -0.538 eV/atom

---

Relaxed crystal structures (±0.05 eV per atom)

Co2H26N12O13
Space group P2_1/c (No. 14), 212 atoms in the conventional cell
Cell: a = 7.680 Å, b = 23.560 Å, c = 12.570 Å, β = 123.42 °
Co ×4 at 0.6782 0.3915 0.7671; neighbours 4 N at 2.11–2.13 Å, 2 O at 2.21–2.26 Å
Co ×4 at 0.8673 0.4067 0.2670; neighbours 4 N at 2.10–2.15 Å, 2 O at 2.20–2.22 Å
H ×4 at 0.5558 0.2823 0.7600; neighbours 1 N at 1.02 Å
H ×4 at 0.7824 0.2858 0.7755; neighbours 1 N at 1.02 Å
H ×4 at 0.5624 0.2934 0.6357; neighbours 1 N at 1.02 Å
H ×4 at 0.7829 0.3773 0.5984; neighbours 1 N at 1.02 Å
H ×4 at 0.9903 0.3671 0.7410; neighbours 1 N at 1.02 Å
H ×4 at 0.9199 0.4318 0.6877; neighbours 1 N at 1.02 Å
H ×4 at 0.0757 0.3913 0.9596; neighbours 1 N at 1.01 Å
H ×4 at 0.9515 0.3468 0.9952; neighbours 1 N at 1.02 Å
H ×4 at 0.9315 0.4153 0.0099; neighbours 1 N at 1.01 Å
H ×4 at 0.3769 0.4266 0.8043; neighbours 1 N at 1.02 Å
H ×4 at 0.4985 0.3737 0.8998; neighbours 1 N at 1.02 Å
H ×4 at 0.3363 0.3617 0.7491; neighbours 1 N at 1.02 Å
H ×4 at 0.4745 0.3736 0.1237; neighbours 1 N at 1.02 Å
H ×4 at 0.4612 0.4360 0.1767; neighbours 1 N at 1.01 Å
H ×4 at 0.5371 0.3800 0.2706; neighbours 1 N at 1.02 Å
H ×4 at 0.1828 0.3661 0.2552; neighbours 1 N at 1.02 Å
H ×4 at 0.2829 0.3996 0.3905; neighbours 1 N at 1.02 Å
H ×4 at 0.2122 0.4352 0.2632; neighbours 1 N at 1.02 Å
H ×4 at 0.1187 0.4294 0.5130; neighbours 1 N at 1.02 Å
H ×4 at 0.9824 0.3737 0.4997; neighbours 1 N at 1.02 Å
H ×4 at 0.8757 0.4367 0.4720; neighbours 1 N at 1.01 Å
H ×4 at 0.8072 0.2994 0.1799; neighbours 1 N at 1.02 Å
H ×4 at 0.7744 0.3046 0.2975; neighbours 1 N at 1.02 Å
H ×4 at 0.0110 0.2998 0.3280; neighbours 1 N at 1.02 Å
H ×4 at 0.7536 0.2927 0.4808; neighbours 1 O at 0.98 Å
H ×4 at 0.5251 0.3066 0.4254; neighbours 1 O at 0.97 Å
N ×4 at 0.6376 0.3031 0.7302; neighbours 3 H at 1.02 Å, 1 Co at 2.12 Å
N ×4 at 0.8643 0.3929 0.6891; neighbours 3 H at 1.02 Å, 1 Co at 2.13 Å
N ×4 at 0.9412 0.3854 0.9553; neighbours 3 H at 1.01 Å, 1 Co at 2.11 Å
N ×4 at 0.4490 0.3892 0.8120; neighbours 3 H at 1.02 Å, 1 Co at 2.12 Å
N ×4 at 0.5453 0.3996 0.2013; neighbours 3 H at 1.01 Å, 1 Co at 2.14 Å
N ×4 at 0.1701 0.4019 0.2958; neighbours 3 H at 1.02 Å, 1 Co at 2.15 Å
N ×4 at 0.9733 0.4123 0.4607; neighbours 3 H at 1.01 Å, 1 Co at 2.10 Å
N ×4 at 0.8669 0.3170 0.2673; neighbours 3 H at 1.02 Å, 1 Co at 2.11 Å
N ×4 at 0.4889 0.4819 0.6297; neighbours 3 O at 1.23–1.27 Å
N ×4 at 0.7726 0.4934 0.1163; neighbours 3 O at 1.22–1.28 Å
N ×4 at 0.3087 0.2764 0.9432; neighbours 3 O at 1.25–1.26 Å
N ×4 at 0.1098 0.2522 0.6183; neighbours 3 O at 1.24–1.27 Å
O ×4 at 0.6506 0.4865 0.7413; neighbours 1 N at 1.27 Å, 1 Co at 2.26 Å
O ×4 at 0.4274 0.4319 0.5894; neighbours 1 N at 1.27 Å, 1 Co at 2.21 Å
O ×4 at 0.3957 0.5235 0.5642; neighbours 1 N at 1.23 Å
O ×4 at 0.8342 0.4988 0.2330; neighbours 1 N at 1.28 Å, 1 Co at 2.20 Å
O ×4 at 0.7597 0.4433 0.0774; neighbours 1 N at 1.26 Å, 1 Co at 2.22 Å
O ×4 at 0.7286 0.5346 0.0468; neighbours 1 N at 1.22 Å
O ×4 at 0.1383 0.3016 0.8791; neighbours 1 N at 1.25 Å
O ×4 at 0.4756 0.3035 0.0062; neighbours 1 N at 1.25 Å
O ×4 at 0.3126 0.2229 0.9452; neighbours 1 N at 1.26 Å
O ×4 at 0.1352 0.3046 0.6184; neighbours 1 N at 1.25 Å
O ×4 at 0.9272 0.2320 0.5505; neighbours 1 N at 1.27 Å
O ×4 at 0.2604 0.2199 0.6834; neighbours 1 N at 1.24 Å
O ×4 at 0.6514 0.3232 0.4388; neighbours 2 H at 0.97 Å
Volume 474.6 Å³ per formula unit, formation energy -25.56 eV per formula unit

---

LiAlSi4O10
Space group P2/c (No. 13), 32 atoms in the conventional cell
Cell: a = 7.628 Å, b = 5.106 Å, c = 11.730 Å, β = 112.99 °
Li ×2 at 0.0000 0.2555 0.7500; neighbours 4 O at 1.93 Å
Al ×2 at 0.0000 0.7557 0.7500; neighbours 4 O at 1.73 Å
Si ×4 at 0.7108 0.9832 0.3522; neighbours 4 O at 1.60–1.62 Å
Si ×4 at 0.7108 0.5193 0.0019; neighbours 4 O at 1.60–1.62 Å
O ×4 at 0.2531 0.8130 0.5355; neighbours 2 Si at 1.62 Å
O ×4 at 0.8652 0.0216 0.2926; neighbours 1 Si at 1.60 Å, 1 Al at 1.73 Å, 1 Li at 1.93 Å
O ×4 at 0.2684 0.3132 0.5964; neighbours 2 Si at 1.61 Å
O ×4 at 0.8668 0.4668 0.1382; neighbours 1 Si at 1.60 Å, 1 Al at 1.73 Å, 1 Li at 1.93 Å
O ×2 at 0.5000 0.5000 0.5000; neighbours 2 Si at 1.60 Å
O ×2 at 0.5000 0.9689 0.7500; neighbours 2 Si at 1.61 Å
Volume 210.3 Å³ per formula unit, formation energy -50.96 eV per formula unit

---

Na2NiHgF6
Space group Fm-3m (No. 225), 40 atoms in the conventional cell
Cell: a = 8.384 Å
Na ×8 at 0.2500 0.7500 0.7500
Ni ×4 at 0.0000 0.5000 0.0000; neighbours 6 F at 1.97 Å
Hg ×4 at 0.0000 0.0000 0.0000; neighbours 6 F at 2.22 Å
F ×24 at 0.2348 0.5000 0.0000; neighbours 1 Ni at 1.97 Å, 1 Hg at 2.22 Å
Volume 147.3 Å³ per formula unit, formation energy -21.90 eV per formula unit
Same arrangement of atoms: Na2HgAsBr6, Na2CuPrCl6, Na2HgScF6, Li2CuScF6